Crystal structures (calculated, ±0.7 kcal/mol per atom)

LiVOF2
Space group Cc (No. 9), 40 atoms in the conventional cell
Cell: a = 9.538 Å, b = 8.722 Å, c = 5.184 Å, β = 98.87 °
Li ×4; neighbours 3 F at 1.85–1.87 Å, 1 O at 1.93 Å
Li ×4; neighbours 3 F at 1.86 Å, 1 O at 1.92 Å
V ×4; neighbours 4 O at 1.94–2.01 Å, 2 F at 2.03 Å
V ×4; neighbours 2 O at 1.94–1.97 Å, 4 F at 1.95–2.02 Å
O ×4; neighbours 1 Li at 1.93 Å, 3 V at 1.94–2.00 Å
O ×4; neighbours 1 Li at 1.92 Å, 3 V at 1.94–2.01 Å
F ×4; neighbours 2 Li at 1.85 Å, 1 V at 1.95 Å
F ×4; neighbours 1 Li at 1.87 Å, 2 V at 2.02 Å
F ×4; neighbours 1 Li at 1.87 Å, 2 V at 2.01–2.05 Å
F ×4; neighbours 2 Li at 1.86 Å, 1 V at 1.95 Å
Volume 53.3 Å³ per formula unit, formation energy -341 kcal/mol

Li5V6O5F19
Space group P1 (No. 1), 35 atoms in the conventional cell
Cell: a = 5.150 Å, b = 5.350 Å, c = 15.732 Å, α = 81.62 °, β = 88.96 °, γ = 89.11 °
Li ×1; neighbours 4 F at 1.80–2.36 Å
Li ×1; neighbours 5 F at 1.86–2.03 Å
Li ×1; neighbours 3 F at 1.77–1.84 Å, 1 O at 2.26 Å
Li ×1; neighbours 4 F at 1.84–2.05 Å
Li ×1; neighbours 3 F at 1.83–1.88 Å, 1 O at 2.13 Å
V ×1; neighbours 2 O at 1.64–2.00 Å, 4 F at 1.83–2.15 Å
V ×1; neighbours 1 O at 1.64 Å, 5 F at 1.86–2.06 Å
V ×1; neighbours 2 O at 1.60–2.20 Å, 4 F at 1.76–1.91 Å
V ×1; neighbours 2 O at 1.60–2.40 Å, 4 F at 1.81–1.96 Å
V ×1; neighbours 2 O at 1.63–2.03 Å, 4 F at 1.82–2.10 Å
V ×1; neighbours 5 F at 1.82–1.97 Å, 1 O at 2.02 Å
O ×1; neighbours 2 V at 1.64–2.03 Å
O ×1; neighbours 2 V at 1.60–2.20 Å
O ×1; neighbours 2 V at 1.63–2.00 Å
O ×1; neighbours 2 V at 1.60–2.40 Å, 1 Li at 2.26 Å
O ×1; neighbours 2 V at 1.64–2.02 Å, 1 Li at 2.13 Å
F ×1; neighbours 2 V at 1.88–1.96 Å
F ×1; neighbours 2 V at 1.91–2.10 Å, 1 Li at 2.36 Å
F ×1; neighbours 1 Li at 1.83 Å, 1 V at 1.83 Å
F ×1; neighbours 1 Li at 1.80 Å, 1 V at 1.86 Å
F ×1; neighbours 1 V at 1.83 Å, 1 Li at 1.95 Å
F ×1; neighbours 1 V at 1.81 Å, 1 Li at 1.86 Å
F ×1; neighbours 1 Li at 1.77 Å, 1 V at 1.88 Å
F ×1; neighbours 2 Li at 1.85 Å, 1 V at 1.93 Å
F ×1; neighbours 2 V at 1.92–1.95 Å
F ×1; neighbours 2 V at 1.97–2.06 Å, 1 Li at 2.05 Å
F ×1; neighbours 2 V at 1.91–2.15 Å, 1 Li at 2.00 Å
F ×1; neighbours 2 Li at 1.84 Å, 1 V at 1.94 Å
F ×1; neighbours 1 V at 1.76 Å, 1 Li at 1.96 Å
F ×1; neighbours 1 V at 1.82 Å, 1 Li at 1.90 Å
F ×1; neighbours 1 V at 1.82 Å, 1 Li at 2.03 Å
F ×1; neighbours 2 Li at 1.81–1.88 Å, 1 V at 1.94 Å
F ×1; neighbours 2 Li at 1.81–1.84 Å, 1 V at 1.95 Å
F ×1; neighbours 2 V at 1.91–1.96 Å
F ×1; neighbours 2 V at 1.92 Å
Volume 428.7 Å³ per formula unit, formation energy -2359 kcal/mol

LiVOF3
Space group Pc (No. 7), 12 atoms in the conventional cell
Cell: a = 5.465 Å, b = 4.574 Å, c = 5.442 Å, β = 113.27 °
Li ×2; neighbours 5 F at 1.98–2.05 Å, 1 O at 2.25 Å
V ×2; neighbours 2 O at 1.64–1.98 Å, 4 F at 1.88–2.09 Å
O ×2; neighbours 2 V at 1.64–1.98 Å, 1 Li at 2.25 Å
F ×2; neighbours 1 V at 1.88 Å, 2 Li at 2.03–2.05 Å
F ×2; neighbours 1 V at 1.88 Å, 2 Li at 1.98 Å
F ×2; neighbours 2 V at 1.94–2.09 Å, 1 Li at 2.01 Å
Volume 62.5 Å³ per formula unit, formation energy -412 kcal/mol

LiV4O5F7
Space group P1 (No. 1), 17 atoms in the conventional cell
Cell: a = 4.988 Å, b = 5.310 Å, c = 7.386 Å, α = 94.37 °, β = 90.02 °, γ = 90.77 °
Li ×1; neighbours 3 O at 1.90–2.25 Å, 3 F at 2.01–2.13 Å
V ×1; neighbours 2 O at 1.61–2.11 Å, 4 F at 1.92–1.99 Å
V ×1; neighbours 3 O at 1.62–2.39 Å, 3 F at 1.94–1.99 Å
V ×1; neighbours 3 O at 1.64–2.24 Å, 3 F at 1.93–2.04 Å
V ×1; neighbours 2 O at 1.60–2.19 Å, 4 F at 1.93–2.00 Å
O ×1; neighbours 2 V at 1.64–2.19 Å, 1 Li at 2.25 Å
O ×1; neighbours 2 V at 1.61–2.39 Å, 1 Li at 2.04 Å
O ×1; neighbours 2 V at 1.62–2.11 Å
O ×1; neighbours 2 V at 1.82–1.84 Å, 1 Li at 1.90 Å
O ×1; neighbours 2 V at 1.60–2.24 Å
F ×1; neighbours 2 V at 1.93 Å
F ×1; neighbours 2 V at 1.99–2.04 Å, 1 Li at 2.08 Å
F ×1; neighbours 2 V at 1.93 Å
F ×1; neighbours 2 V at 1.93 Å
F ×1; neighbours 2 V at 1.92 Å
F ×1; neighbours 2 V at 1.96–1.99 Å, 1 Li at 2.13 Å
F ×1; neighbours 2 V at 1.99 Å, 1 Li at 2.01 Å
Volume 195.0 Å³ per formula unit, formation energy -1092 kcal/mol

Li5VO3F2
Space group C2/m (No. 12), 22 atoms in the conventional cell
Cell: a = 9.469 Å, b = 3.928 Å, c = 5.839 Å, β = 111.57 °
Li ×2; neighbours 2 O at 1.85 Å, 2 F at 2.20 Å
Li ×4; neighbours 4 O at 1.99 Å, 1 F at 2.24 Å
Li ×4; neighbours 2 O at 1.88–2.11 Å, 3 F at 1.94–2.00 Å
V ×2; neighbours 4 O at 1.96 Å, 2 F at 2.08 Å
O ×2; neighbours 2 V at 1.96 Å, 4 Li at 2.00–2.11 Å
O ×4; neighbours 5 Li at 1.85–2.00 Å, 1 V at 1.98 Å
F ×4; neighbours 5 Li at 1.94–2.24 Å, 1 V at 2.08 Å
Volume 101.0 Å³ per formula unit, formation energy -646 kcal/mol

Li2VO2F
Space group Cm (No. 8), 24 atoms in the conventional cell
Cell: a = 9.386 Å, b = 4.040 Å, c = 5.870 Å, β = 111.92 °
Li ×2; neighbours 3 O at 1.93–2.14 Å, 3 F at 2.00–2.03 Å
Li ×2; neighbours 2 F at 1.99–2.12 Å, 4 O at 2.02–2.15 Å
Li ×2; neighbours 5 O at 1.96–2.11 Å
Li ×2; neighbours 3 O at 1.95–2.22 Å, 3 F at 2.01–2.03 Å
V ×2; neighbours 4 O at 1.93–2.02 Å, 2 F at 2.02–2.10 Å
V ×2; neighbours 5 O at 1.83–2.03 Å, 1 F at 2.35 Å
O ×2; neighbours 2 V at 1.93–1.95 Å, 4 Li at 2.04–2.13 Å
O ×2; neighbours 3 V at 2.01 Å, 3 Li at 2.11–2.22 Å
O ×2; neighbours 1 V at 1.83 Å, 5 Li at 1.93–2.02 Å
O ×2; neighbours 3 V at 1.99–2.03 Å, 3 Li at 2.06–2.15 Å
F ×2; neighbours 4 Li at 2.00–2.12 Å, 2 V at 2.10–2.35 Å
F ×2; neighbours 4 Li at 1.99–2.03 Å, 1 V at 2.02 Å
Volume 51.6 Å³ per formula unit, formation energy -365 kcal/mol

Crystal structure (±3 kJ/mol per atom)

Li2VOF4
Space group Cc (No. 9), 32 atoms in the conventional cell
Cell: a = 3.731 Å, b = 9.634 Å, c = 9.843 Å, β = 90.77 °
Li ×4 at 0.0101 0.8600 0.9247; neighbours 5 F at 1.84–2.09 Å
Li ×4 at 0.0043 0.8138 0.2550; neighbours 5 F at 1.85–2.21 Å, 1 O at 2.45 Å
V ×4 at 0.4408 0.6304 0.0590; neighbours 2 O at 1.62–2.13 Å, 4 F at 1.88–1.98 Å
O ×4 at 0.5089 0.8535 0.5672; neighbours 2 V at 1.62–2.13 Å, 1 Li at 2.45 Å
F ×4 at 0.0178 0.9473 0.1195; neighbours 2 Li at 1.85–2.09 Å, 1 V at 1.88 Å
F ×4 at 0.9953 0.9529 0.3869; neighbours 2 Li at 1.84–1.87 Å, 1 V at 1.89 Å
F ×4 at 0.5106 0.7980 0.9512; neighbours 1 V at 1.95 Å, 3 Li at 1.97–2.21 Å
F ×4 at 0.0126 0.7770 0.7367; neighbours 1 V at 1.98 Å, 3 Li at 2.02–2.10 Å
Volume 88.4 Å³ per formula unit, formation energy -2331 kJ/mol